Crystal structures (computed, machine-learned potential, ±1.2 kcal/mol per atom)

PrRu2Si2
Space group I4/mmm (No. 139), 10 atoms in the conventional cell
Cell: a = 4.195 Å, c = 9.670 Å
Pr ×2 at 0.5000 0.5000 0.5000; neighbours 8 Ru at 3.20 Å, 10 Si at 3.24–3.53 Å, 4 Pr at 4.19 Å
Si ×4 at 0.0000 0.0000 0.6354; neighbours 4 Ru at 2.37 Å, 1 Si at 2.62 Å, 5 Pr at 3.24–3.53 Å
Ru ×4 at 0.0000 0.5000 0.7500; neighbours 4 Si at 2.37 Å, 4 Ru at 2.97 Å, 4 Pr at 3.20 Å
Volume 85.1 Å³ per formula unit, formation energy -103 kcal/mol
Same arrangement of atoms: CePd2Ge2, YbRu2P2, SrCu2Ge2, UNi2Ge2

---

PrRuSi2
Space group P2_1/m (No. 11), 8 atoms in the conventional cell
Cell: a = 4.462 Å, b = 4.056 Å, c = 8.270 Å, β = 102.66 °
Pr ×2 at 0.9109 0.7500 0.2991; neighbours 10 Si at 3.00–3.71 Å, 5 Ru at 3.23–3.52 Å, 6 Pr at 3.83–4.46 Å
Si ×2 at 0.1679 0.7500 0.9927; neighbours 4 Ru at 2.35–2.42 Å, 2 Si at 2.54 Å, 4 Pr at 3.00–3.71 Å
Si ×2 at 0.4604 0.2500 0.4082; neighbours 1 Ru at 2.40 Å, 2 Si at 2.51 Å, 6 Pr at 3.12–3.28 Å
Ru ×2 at 0.3833 0.2500 0.1123; neighbours 5 Si at 2.35–2.42 Å, 2 Ru at 3.08 Å, 5 Pr at 3.23–3.52 Å
Volume 73.0 Å³ per formula unit, formation energy -79 kcal/mol

---

Pr3Ru4Sn13
Space group Pm-3n (No. 223), 40 atoms in the conventional cell
Cell: a = 9.670 Å
Pr ×6 at 0.2500 0.0000 0.5000; neighbours 12 Sn at 3.38–3.42 Å, 4 Ru at 3.42 Å, 2 Pr at 4.84 Å
Sn ×2 at 0.0000 0.0000 0.0000; neighbours 12 Sn at 3.29 Å
Sn ×24 at 0.0000 0.1541 0.3031; neighbours 2 Ru at 2.64 Å, 4 Sn at 2.98–3.29 Å, 3 Pr at 3.38–3.42 Å
Ru ×8 at 0.2500 0.2500 0.2500; neighbours 6 Sn at 2.64 Å, 3 Pr at 3.42 Å
Volume 452.2 Å³ per formula unit, formation energy -244 kcal/mol
Same arrangement of atoms: Th3Co4Sn13, Ce3Ru4Sn13, Ce3Rh4Sn13, Pr3Rh4Pb13

---

PrRuSn3
Space group Pm-3n (No. 223), 40 atoms in the conventional cell
Cell: a = 9.639 Å
Pr ×6 at 0.0000 0.5000 0.7500; neighbours 12 Sn at 3.35–3.38 Å, 4 Ru at 3.41 Å, 2 Pr at 4.82 Å
Pr ×2 at 0.5000 0.5000 0.5000; neighbours 12 Sn at 3.39 Å, 8 Ru at 4.17 Å
Sn ×24 at 0.8161 0.3447 0.5000; neighbours 2 Ru at 2.65 Å, 3 Sn at 2.99–3.10 Å, 4 Pr at 3.35–3.39 Å
Ru ×8 at 0.7500 0.2500 0.7500; neighbours 6 Sn at 2.65 Å, 5 Pr at 3.41–4.17 Å
Volume 111.9 Å³ per formula unit, formation energy -73 kcal/mol
Same arrangement of atoms: NdRuSn3

---

PrRuSn
Space group Pnma (No. 62), 12 atoms in the conventional cell
Cell: a = 7.631 Å, b = 4.800 Å, c = 7.237 Å
Pr ×4 at 0.4690 0.7500 0.8121; neighbours 6 Ru at 2.99–3.90 Å, 6 Sn at 3.22–3.36 Å, 6 Pr at 3.66–4.80 Å
Sn ×4 at 0.6958 0.2500 0.6135; neighbours 4 Ru at 2.66–2.71 Å, 6 Pr at 3.22–3.36 Å
Ru ×4 at 0.3513 0.2500 0.5547; neighbours 4 Sn at 2.66–2.71 Å, 6 Pr at 2.99–3.90 Å, 2 Ru at 3.40 Å
Volume 66.3 Å³ per formula unit, formation energy -43 kcal/mol

---

Pr2RuZn
Space group Fm-3m (No. 225), 16 atoms in the conventional cell
Cell: a = 7.113 Å
Pr ×8 at 0.7500 0.7500 0.7500; neighbours 4 Zn at 3.08 Å, 4 Ru at 3.08 Å, 18 Pr at 3.56–5.03 Å
Zn ×4 at 0.0000 0.5000 0.0000; neighbours 8 Pr at 3.08 Å
Ru ×4 at 0.0000 0.0000 0.0000; neighbours 8 Pr at 3.08 Å
Volume 90.0 Å³ per formula unit, formation energy -23 kcal/mol

---

Pr5S8
Space group C2 (No. 5), 26 atoms in the conventional cell
Cell: a = 12.444 Å, b = 9.921 Å, c = 8.315 Å, β = 131.89 °
Pr ×4 at 0.2277 0.1344 0.7264; neighbours 6 S at 2.68–2.96 Å
Pr ×4 at 0.4990 0.3626 0.2387; neighbours 6 S at 2.75–2.89 Å
Pr ×2 at 0.0000 0.3153 0.0000; neighbours 6 S at 2.79–2.97 Å
S ×4 at 0.2990 0.3505 0.3001; neighbours 4 Pr at 2.79–2.86 Å
S ×4 at 0.0009 0.1472 0.7250; neighbours 4 Pr at 2.82–2.84 Å
S ×4 at 0.2017 0.8959 0.2025; neighbours 3 Pr at 2.68–2.75 Å
S ×4 at 0.0006 0.5771 0.8280; neighbours 4 Pr at 2.89–2.97 Å
Volume 382.1 Å³ per formula unit, formation energy -617 kcal/mol

---

PrS
Space group Fm-3m (No. 225), 8 atoms in the conventional cell
Cell: a = 5.695 Å
Pr ×4 at 0.5000 0.0000 0.5000; neighbours 6 S at 2.85 Å
S ×4 at 0.5000 0.0000 0.0000; neighbours 6 Pr at 2.85 Å
Volume 46.2 Å³ per formula unit, formation energy -109 kcal/mol
Same arrangement of atoms: RbH, NbN, TiH, SnAs